Relaxed crystal structures (computed, ±0.7 kcal/mol per atom)

### CaCoCr2O7
Space group P2_1/c (No. 14), 88 atoms in the conventional cell
Cell: a = 6.733 Å, b = 14.398 Å, c = 11.064 Å, β = 99.14 °
Ca ×4 at 0.0757 0.5008 0.2317; neighbours 8 O at 2.31–2.89 Å
Ca ×4 at 0.3372 0.1214 0.4670; neighbours 8 O at 2.37–3.10 Å
Cr ×4 at 0.8449 0.1316 0.4872; neighbours 4 O at 1.67–1.72 Å
Cr ×4 at 0.4245 0.9846 0.1921; neighbours 5 O at 1.71–1.99 Å
Cr ×4 at 0.5040 0.2967 0.2826; neighbours 5 O at 1.66–2.52 Å
Cr ×4 at 0.8684 0.8668 0.9820; neighbours 4 O at 1.64–1.69 Å
Co ×4 at 0.6344 0.3292 0.5718; neighbours 6 O at 1.98–2.23 Å
Co ×4 at 0.0003 0.2454 0.7517; neighbours 6 O at 2.02–2.13 Å
O ×4 at 0.7588 0.0241 0.4581; neighbours 1 Cr at 1.67 Å, 2 Ca at 2.38–2.55 Å
O ×4 at 0.9954 0.1500 0.3775; neighbours 1 Cr at 1.72 Å, 1 Co at 2.05 Å, 2 Ca at 2.39–2.47 Å
O ×4 at 0.9968 0.1419 0.6238; neighbours 1 Cr at 1.69 Å, 1 Co at 2.05 Å, 2 Ca at 2.39–3.10 Å
O ×4 at 0.6889 0.7115 0.4563; neighbours 1 Cr at 1.64 Å, 1 Co at 2.23 Å, 1 Ca at 2.57 Å
O ×4 at 0.9706 0.6333 0.6286; neighbours 1 Cr at 1.66 Å, 1 Co at 2.08 Å, 1 Ca at 2.52 Å
O ×4 at 0.0429 0.6540 0.3907; neighbours 1 Cr at 1.69 Å, 2 Co at 2.13–2.16 Å, 1 Ca at 2.85 Å
O ×4 at 0.3809 0.5583 0.3279; neighbours 1 Cr at 1.73 Å, 1 Co at 1.98 Å, 1 Ca at 2.31 Å
O ×4 at 0.7279 0.5221 0.2079; neighbours 1 Cr at 1.71 Å, 2 Ca at 2.34–2.39 Å
O ×4 at 0.7688 0.5307 0.4508; neighbours 2 Cr at 1.64–1.99 Å
O ×4 at 0.4246 0.1050 0.6932; neighbours 2 Cr at 1.76–1.97 Å, 2 Ca at 2.49–2.89 Å
O ×4 at 0.6956 0.2502 0.7220; neighbours 1 Cr at 1.69 Å, 2 Co at 2.00–2.03 Å
O ×4 at 0.6421 0.2954 0.9714; neighbours 2 Cr at 1.71–2.52 Å, 1 Co at 2.11 Å, 1 Ca at 2.37 Å
O ×4 at 0.3003 0.2650 0.7954; neighbours 1 Cr at 1.66 Å, 1 Co at 2.02 Å, 1 Ca at 2.49 Å
O ×4 at 0.5905 0.1229 0.9022; neighbours 2 Cr at 1.79–1.86 Å, 1 Co at 1.98 Å
Volume 132.4 Å³ per formula unit, formation energy -516 kcal/mol

---

### Ca7MgCo7CuO24
Space group P1 (No. 1), 40 atoms in the conventional cell
Cell: a = 7.361 Å, b = 7.372 Å, c = 7.429 Å, α = 88.87 °, β = 89.95 °, γ = 89.71 °
Ca ×1 at 0.2481 0.7296 0.2218; neighbours 10 O at 2.26–3.04 Å
Ca ×1 at 0.2526 0.2209 0.2330; neighbours 10 O at 2.26–2.95 Å
Ca ×1 at 0.7512 0.2784 0.2727; neighbours 10 O at 2.28–3.04 Å
Ca ×1 at 0.2499 0.7161 0.7288; neighbours 10 O at 2.28–3.04 Å
Ca ×1 at 0.2526 0.2306 0.7190; neighbours 10 O at 2.27–3.07 Å
Ca ×1 at 0.7491 0.7821 0.7683; neighbours 10 O at 2.26–3.00 Å
Ca ×1 at 0.7506 0.2716 0.7842; neighbours 9 O at 2.27–3.08 Å
Mg ×1 at 0.7398 0.7722 0.2690; neighbours 6 O at 2.06–2.57 Å
Co ×1 at 0.9965 0.5048 0.0022; neighbours 6 O at 1.81–1.96 Å
Co ×1 at 0.5005 0.9987 0.0023; neighbours 6 O at 1.83–1.94 Å
Co ×1 at 0.5020 0.5040 0.0024; neighbours 6 O at 1.86–1.94 Å
Co ×1 at 0.9992 0.9975 0.4969; neighbours 6 O at 1.79–1.94 Å
Co ×1 at 0.9956 0.5042 0.4995; neighbours 6 O at 1.84–1.93 Å
Co ×1 at 0.5018 0.9975 0.4974; neighbours 6 O at 1.87–1.93 Å
Co ×1 at 0.5036 0.5034 0.4999; neighbours 6 O at 1.86–1.93 Å
Cu ×1 at 0.9982 0.9993 0.0019; neighbours 6 O at 1.95–2.04 Å
O ×1 at 0.0420 0.9585 0.2642; neighbours 1 Co at 1.79 Å, 1 Cu at 1.99 Å, 2 Ca at 2.29–2.49 Å
O ×1 at 0.9439 0.5673 0.2519; neighbours 2 Co at 1.93–1.96 Å, 1 Mg at 2.13 Å, 2 Ca at 2.55–2.57 Å
O ×1 at 0.4553 0.9525 0.2512; neighbours 2 Co at 1.90 Å, 2 Ca at 2.26–2.47 Å, 1 Mg at 2.48 Å
O ×1 at 0.5524 0.5617 0.2507; neighbours 2 Co at 1.93 Å, 1 Mg at 2.09 Å, 2 Ca at 2.55 Å
O ×1 at 0.9571 0.0417 0.7327; neighbours 1 Co at 1.81 Å, 1 Cu at 2.04 Å, 3 Ca at 2.31–2.59 Å
O ×1 at 0.0399 0.4526 0.7506; neighbours 2 Co at 1.92–1.94 Å, 3 Ca at 2.27–2.53 Å
O ×1 at 0.5477 0.0428 0.7485; neighbours 2 Co at 1.93 Å, 3 Ca at 2.28–2.58 Å
O ×1 at 0.4605 0.4542 0.7515; neighbours 2 Co at 1.92 Å, 3 Ca at 2.27–2.53 Å
O ×1 at 0.2584 0.0448 0.9692; neighbours 1 Co at 1.83 Å, 1 Cu at 1.96 Å, 4 Ca at 2.29–3.04 Å
O ×1 at 0.2524 0.4710 0.0516; neighbours 2 Co at 1.89–1.93 Å, 4 Ca at 2.26–3.07 Å
O ×1 at 0.7422 0.9408 0.0441; neighbours 1 Co at 1.85 Å, 1 Cu at 1.96 Å, 1 Mg at 2.06 Å, 3 Ca at 2.38–3.08 Å
O ×1 at 0.7474 0.5328 0.9494; neighbours 2 Co at 1.86–1.88 Å, 3 Ca at 2.26–3.02 Å
O ×1 at 0.2544 0.9718 0.5487; neighbours 2 Co at 1.87–1.93 Å, 4 Ca at 2.29–3.04 Å
O ×1 at 0.2511 0.5374 0.4642; neighbours 2 Co at 1.89–1.91 Å, 4 Ca at 2.27–2.92 Å
O ×1 at 0.7473 0.0028 0.4314; neighbours 2 Co at 1.87–1.92 Å, 1 Mg at 2.10 Å, 2 Ca at 2.33–2.96 Å
O ×1 at 0.7495 0.4544 0.5354; neighbours 2 Co at 1.86 Å, 3 Ca at 2.27–3.00 Å
O ×1 at 0.0386 0.7425 0.9554; neighbours 1 Co at 1.81 Å, 1 Cu at 1.95 Å, 3 Ca at 2.30–2.56 Å
O ×1 at 0.9625 0.2617 0.0457; neighbours 1 Co at 1.83 Å, 1 Cu at 1.98 Å, 3 Ca at 2.30–2.56 Å
O ×1 at 0.4573 0.7495 0.9536; neighbours 2 Co at 1.87–1.91 Å, 3 Ca at 2.28–2.56 Å
O ×1 at 0.5430 0.2517 0.0476; neighbours 2 Co at 1.91–1.93 Å, 3 Ca at 2.28–2.55 Å
O ×1 at 0.9677 0.7448 0.5528; neighbours 2 Co at 1.84–1.92 Å, 2 Ca at 2.29–2.46 Å
O ×1 at 0.0315 0.2553 0.4492; neighbours 2 Co at 1.90–1.94 Å, 3 Ca at 2.30–2.59 Å
O ×1 at 0.5354 0.7474 0.5488; neighbours 2 Co at 1.86–1.89 Å, 2 Ca at 2.29–2.50 Å, 1 Mg at 2.57 Å
O ×1 at 0.4715 0.2491 0.4522; neighbours 2 Co at 1.89–1.93 Å, 3 Ca at 2.31–2.56 Å
Volume 403.0 Å³ per formula unit, formation energy -1679 kcal/mol

---

### CaCo4Cu3O12
Space group Im-3 (No. 204), 40 atoms in the conventional cell
Cell: a = 7.068 Å
Ca ×2 at 0.0000 0.0000 0.0000; neighbours 12 O at 2.51 Å
Co ×8 at 0.2500 0.2500 0.2500; neighbours 6 O at 1.89 Å
Cu ×6 at 0.0000 0.5000 0.0000; neighbours 4 O at 1.84 Å
O ×24 at 0.3237 0.8075 0.5000; neighbours 1 Cu at 1.84 Å, 2 Co at 1.89 Å, 1 Ca at 2.51 Å
Volume 176.6 Å³ per formula unit, formation energy -564 kcal/mol
Same arrangement of atoms: CaFe3Ti4O12, CaCu3Mo4O12, CaCu3V4O12, Cu3LaFe4O12

---

### Sr2Ca6Co7CuO20
Space group P1 (No. 1), 144 atoms in the conventional cell
Cell: a = 10.584 Å, b = 10.914 Å, c = 16.890 Å, α = 108.52 °, β = 107.88 °, γ = 90.92 °
Sr: neighbours 9 to 10 O at 2.36–3.31 Å
Ca: neighbours 8 to 9 O at 2.23–3.15 Å
Co: neighbours 4 to 6 O at 1.78–2.33 Å
Cu: neighbours 4 O at 1.86–2.10 Å
O: neighbours 0 to 2 Co at 1.78–2.33 Å, 0 to 4 Ca at 2.23–3.15 Å, 0 to 3 Sr at 2.36–3.31 Å, 0 to 2 Cu at 1.86–2.10 Å
Volume 436.7 Å³ per formula unit, formation energy -1723 kcal/mol